Crystal structure (calculated, ±1.2 kcal/mol per atom)

WN2
Space group R3m (No. 160), 9 atoms in the conventional cell
Cell: a = 3.375 Å, c = 9.561 Å
W ×3 at 0.0000 0.0000 0.0387
N ×3 at 0.6667 0.3333 0.0540
N ×3 at 0.0000 0.0000 0.2410
Volume 31.4 Å³ per formula unit, formation energy 22 kcal/mol
Same arrangement of atoms: TcN2